Crystal structure (calculated, ±0.03 eV per atom)

### SiO2
Space group P-1 (No. 2), 60 atoms in the conventional cell
Cell: a = 9.248 Å, b = 11.097 Å, c = 12.979 Å, α = 103.58 °, β = 107.58 °, γ = 92.16 °
Si ×2 at 0.2705 0.4999 0.7329
Si ×2 at 0.5902 0.4480 0.7303
Si ×2 at 0.8153 0.6075 0.6751
Si ×2 at 0.0778 0.5722 0.8785
Si ×2 at 0.7630 0.8517 0.5891
Si ×2 at 0.8506 0.1260 0.6747
Si ×2 at 0.8701 0.3475 0.8755
Si ×2 at 0.1971 0.6173 0.5279
Si ×2 at 0.5725 0.2298 0.5308
Si ×2 at 0.0724 0.2479 0.5812
O ×2 at 0.4513 0.4940 0.7721
O ×2 at 0.2215 0.5821 0.6439
O ×2 at 0.1793 0.3624 0.6778
O ×2 at 0.2300 0.5637 0.8436
O ×2 at 0.5265 0.3268 0.6261
O ×2 at 0.7189 0.4119 0.8292
O ×2 at 0.6593 0.5578 0.6906
O ×2 at 0.8017 0.7397 0.6475
O ×2 at 0.8475 0.5070 0.5747
O ×2 at 0.9523 0.6245 0.7896
O ×2 at 0.0160 0.4344 0.8789
O ×2 at 0.1150 0.6650 0.0010
O ×2 at 0.8433 0.9821 0.6773
O ×2 at 0.8256 0.8322 0.4838
O ×2 at 0.5808 0.8564 0.5506
O ×2 at 0.6957 0.1455 0.5846
O ×2 at 0.8638 0.2113 0.7965
O ×2 at 0.9952 0.1619 0.6387
O ×2 at 0.3536 0.6927 0.5352
O ×2 at 0.0589 0.7018 0.5070
Volume 61.3 Å³ per formula unit, formation energy -9.45 eV per formula unit